# Relaxed crystal structures (calculated, ±5 kJ/mol per atom)

CaLaSi4
Space group I-4m2 (No. 119), 12 atoms in the conventional cell
Cell: a = 4.329 Å, c = 13.442 Å
Ca ×2 at 0.5000 0.0000 0.2500; neighbours 12 Si at 3.09–3.27 Å, 4 La at 4.00 Å, 4 Ca at 4.33 Å
La ×2 at 0.5000 0.5000 0.5000; neighbours 12 Si at 3.09–3.27 Å, 4 Ca at 4.00 Å, 4 La at 4.33 Å
Si ×4 at 0.0000 0.5000 0.1644; neighbours 3 Si at 2.30–2.41 Å, 2 La at 3.09 Å, 4 Ca at 3.27 Å
Si ×4 at 0.5000 0.5000 0.0857; neighbours 3 Si at 2.31–2.41 Å, 2 Ca at 3.09 Å, 4 La at 3.27 Å
Volume 126.0 Å³ per formula unit, formation energy -296 kJ/mol

---

CeSm2S4
Space group I-42d (No. 122), 28 atoms in the conventional cell
Cell: a = 8.502 Å, c = 8.499 Å
Ce ×4 at 0.0000 0.5000 0.7500; neighbours 8 S at 2.87–3.03 Å
Sm ×8 at 0.6238 0.2500 0.6250; neighbours 8 S at 2.85–3.04 Å
S ×16 at 0.4259 0.8247 0.9483; neighbours 4 Sm at 2.85–3.04 Å, 2 Ce at 2.87–3.03 Å
Volume 153.6 Å³ per formula unit, formation energy -1663 kJ/mol

---

KEuW2O8
Space group C2/c (No. 15), 48 atoms in the conventional cell
Cell: a = 10.666 Å, b = 10.450 Å, c = 7.564 Å, β = 130.75 °
K ×4 at 0.0000 0.7016 0.7500; neighbours 12 O at 2.80–3.38 Å
Eu ×4 at 0.0000 0.7284 0.2500; neighbours 8 O at 2.30–2.67 Å
W ×8 at 0.6953 0.4999 0.7365; neighbours 6 O at 1.78–2.31 Å
O ×8 at 0.8736 0.4221 0.8144; neighbours 1 W at 1.78 Å, 1 Eu at 2.32 Å, 2 K at 2.92–3.38 Å
O ×8 at 0.6898 0.4258 0.9432; neighbours 2 W at 1.78–2.31 Å, 2 K at 2.80–2.84 Å
O ×8 at 0.0245 0.8926 0.4739; neighbours 2 W at 1.95–2.10 Å, 1 Eu at 2.30 Å, 1 K at 3.02 Å
O ×8 at 0.7707 0.6580 0.8699; neighbours 1 W at 1.83 Å, 2 Eu at 2.37–2.67 Å, 1 K at 3.15 Å
Volume 159.7 Å³ per formula unit, formation energy -3053 kJ/mol

# Relaxed crystal structures (±0.05 eV per atom)

### Mo9Ru3Te16
Space group P1 (No. 1), 28 atoms in the conventional cell
Cell: a = 7.009 Å, b = 9.661 Å, c = 10.203 Å, α = 90.42 °, β = 90.68 °, γ = 95.09 °
Te ×1; neighbours 2 Ru at 2.64 Å, 1 Mo at 2.69 Å
Te ×1; neighbours 1 Ru at 2.67 Å, 2 Mo at 2.71–2.73 Å
Te ×1; neighbours 3 Mo at 2.72 Å
Te ×1; neighbours 3 Mo at 2.72–2.74 Å
Te ×1; neighbours 2 Ru at 2.65–2.70 Å, 2 Mo at 2.68–2.80 Å
Te ×1; neighbours 3 Mo at 2.69–2.79 Å, 1 Ru at 2.73 Å
Te ×1; neighbours 3 Mo at 2.67–2.78 Å, 1 Ru at 2.73 Å
Te ×1; neighbours 4 Mo at 2.70–2.82 Å
Te ×1; neighbours 1 Ru at 2.69 Å, 3 Mo at 2.70–2.82 Å
Te ×1; neighbours 1 Ru at 2.69 Å, 3 Mo at 2.70–2.82 Å
Te ×1; neighbours 3 Mo at 2.72–2.83 Å, 1 Ru at 2.75 Å
Te ×1; neighbours 3 Mo at 2.74–2.83 Å, 1 Ru at 2.78 Å
Te ×1; neighbours 2 Ru at 2.68–2.77 Å, 2 Mo at 2.75–2.83 Å
Te ×1; neighbours 1 Ru at 2.65 Å, 3 Mo at 2.72–2.82 Å
Te ×1; neighbours 1 Ru at 2.67 Å, 3 Mo at 2.70–2.81 Å
Te ×1; neighbours 4 Mo at 2.72–2.80 Å
Mo ×1; neighbours 5 Mo at 2.67–3.84 Å, 5 Te at 2.71–2.82 Å, 1 Ru at 2.73 Å
Mo ×1; neighbours 5 Te at 2.69–2.80 Å, 2 Ru at 2.71–2.73 Å, 4 Mo at 2.73–3.82 Å
Mo ×1; neighbours 5 Mo at 2.67–3.84 Å, 1 Ru at 2.70 Å, 5 Te at 2.73–2.81 Å
Mo ×1; neighbours 3 Mo at 2.65–2.74 Å, 5 Te at 2.67–2.83 Å, 2 Ru at 2.79–3.72 Å
Mo ×1; neighbours 4 Mo at 2.66–2.75 Å, 5 Te at 2.70–2.83 Å, 1 Ru at 3.75 Å
Mo ×1; neighbours 3 Mo at 2.65–2.73 Å, 5 Te at 2.70–2.83 Å, 2 Ru at 2.76–3.69 Å
Mo ×1; neighbours 5 Mo at 2.66–3.84 Å, 5 Te at 2.70–2.82 Å, 1 Ru at 2.76 Å
Mo ×1; neighbours 4 Mo at 2.65–3.82 Å, 5 Te at 2.68–2.82 Å, 2 Ru at 2.75–2.76 Å
Mo ×1; neighbours 5 Mo at 2.68–3.84 Å, 5 Te at 2.69–2.82 Å, 1 Ru at 2.78 Å
Ru ×1; neighbours 5 Te at 2.65–2.78 Å, 4 Mo at 2.71–3.75 Å, 1 Ru at 2.72 Å
Ru ×1; neighbours 5 Te at 2.65–2.75 Å, 5 Mo at 2.70–3.72 Å
Ru ×1; neighbours 5 Te at 2.64–2.77 Å, 1 Ru at 2.72 Å, 4 Mo at 2.73–3.69 Å
Volume 688.0 Å³ per formula unit, formation energy -9.11 eV per formula unit

---

### Fe7Si2O12
Space group C2/c (No. 15), 84 atoms in the conventional cell
Cell: a = 8.249 Å, b = 8.248 Å, c = 13.076 Å, β = 108.16 °
Fe ×4; neighbours 6 O at 1.95–2.10 Å
Fe ×4; neighbours 6 O at 1.99–2.18 Å
Fe ×8; neighbours 6 O at 2.04–2.17 Å
Fe ×8; neighbours 6 O at 2.04–2.15 Å
Fe ×4; neighbours 4 O at 1.88–1.90 Å
Si ×8; neighbours 4 O at 1.65 Å
O ×8; neighbours 1 Si at 1.65 Å, 3 Fe at 2.10–2.18 Å
O ×8; neighbours 1 Si at 1.65 Å, 3 Fe at 2.10–2.18 Å
O ×8; neighbours 1 Si at 1.65 Å, 3 Fe at 2.12–2.17 Å
O ×8; neighbours 1 Si at 1.65 Å, 3 Fe at 2.12–2.15 Å
O ×8; neighbours 4 Fe at 1.88–2.04 Å
O ×8; neighbours 4 Fe at 1.90–2.06 Å
Volume 211.3 Å³ per formula unit, formation energy -41.85 eV per formula unit

---

### La4Al
Space group P-1 (No. 2), 10 atoms in the conventional cell
Cell: a = 6.411 Å, b = 7.424 Å, c = 7.511 Å, α = 104.00 °, β = 92.88 °, γ = 106.87 °
La ×2; neighbours 2 Al at 3.24 Å, 13 La at 3.44–5.10 Å
La ×2; neighbours 3 Al at 3.24–4.01 Å, 13 La at 3.44–5.12 Å
La ×2; neighbours 13 La at 3.33–5.12 Å, 2 Al at 3.35–3.37 Å
La ×2; neighbours 2 Al at 3.29 Å, 13 La at 3.33–5.10 Å
Al ×2; neighbours 9 La at 3.24–4.01 Å
Volume 164.6 Å³ per formula unit, formation energy -0.66 eV per formula unit

---

### Ce2ZrO6
Space group P-3m1 (No. 164), 9 atoms in the conventional cell
Cell: a = 3.752 Å, c = 9.082 Å
Ce ×2; neighbours 8 O at 2.30–2.38 Å
Zr ×1; neighbours 8 O at 2.14–2.26 Å
O ×2; neighbours 3 Zr at 2.26 Å, 1 Ce at 2.30 Å
O ×2; neighbours 1 Zr at 2.14 Å, 3 Ce at 2.31 Å
O ×2; neighbours 4 Ce at 2.31–2.38 Å
Volume 110.7 Å³ per formula unit, formation energy -33.91 eV per formula unit